Relaxed crystal structures (calculated, from a machine-learned potential, ±1.2 kcal/mol per atom)

Ba3MnN3
Space group P6_3/m (No. 176), 14 atoms in the conventional cell
Cell: a = 8.075 Å, c = 5.501 Å
Ba ×6 at 0.6381 0.7258 0.7500; neighbours 5 N at 2.81–3.08 Å
Mn ×2 at 0.3333 0.6667 0.2500; neighbours 3 N at 1.73 Å
N ×6 at 0.8731 0.5546 0.7500; neighbours 1 Mn at 1.73 Å, 5 Ba at 2.81–3.08 Å
Volume 155.3 Å³ per formula unit, formation energy -110 kcal/mol
Same arrangement of atoms: Ba3VN3, Sr3CrN3, Sr3FeN3, Sr3WN3

---

Ba3Mn3N5
Space group P-1 (No. 2), 22 atoms in the conventional cell
Cell: a = 5.949 Å, b = 7.658 Å, c = 8.907 Å, α = 109.20 °, β = 104.74 °, γ = 97.48 °
Ba ×2 at 0.7834 0.4184 0.6000; neighbours 7 N at 2.60–3.49 Å
Ba ×2 at 0.6580 0.8586 0.8784; neighbours 8 N at 2.79–3.29 Å
Ba ×2 at 0.6716 0.6834 0.2221; neighbours 6 N at 2.66–3.51 Å
Mn ×2 at 0.9121 0.3250 0.9773; neighbours 4 N at 1.79–1.88 Å, 1 Mn at 2.60 Å
Mn ×2 at 0.6809 0.9767 0.5848; neighbours 4 N at 1.95–2.00 Å, 2 Mn at 2.44–2.62 Å
Mn ×2 at 0.0774 0.8820 0.7012; neighbours 4 N at 2.03–2.15 Å, 1 Mn at 2.62 Å
N ×2 at 0.9342 0.1217 0.8041; neighbours 3 Mn at 1.84–2.15 Å, 4 Ba at 2.72–3.42 Å
N ×2 at 0.7503 0.7263 0.5416; neighbours 2 Mn at 1.95–2.03 Å, 5 Ba at 2.60–3.49 Å
N ×2 at 0.7843 0.5167 0.9230; neighbours 2 Mn at 1.85–1.88 Å, 4 Ba at 2.68–2.94 Å
N ×2 at 0.3610 0.9552 0.6177; neighbours 3 Mn at 1.99–2.09 Å, 3 Ba at 2.72–2.91 Å
N ×2 at 0.1809 0.7612 0.8790; neighbours 2 Mn at 1.79–2.09 Å, 5 Ba at 2.84–3.51 Å
Volume 180.1 Å³ per formula unit, formation energy -145 kcal/mol

---

Ba4MnN4
Space group P-1 (No. 2), 18 atoms in the conventional cell
Cell: a = 6.408 Å, b = 7.033 Å, c = 9.350 Å, α = 105.07 °, β = 94.74 °, γ = 96.42 °
Ba ×2 at 0.2397 0.5241 0.8961; neighbours 5 N at 2.67–3.01 Å
Ba ×2 at 0.2451 0.1272 0.0953; neighbours 4 N at 2.63–3.33 Å
Ba ×2 at 0.2421 0.4248 0.4476; neighbours 4 N at 2.61–2.96 Å
Ba ×2 at 0.7369 0.9706 0.3682; neighbours 7 N at 2.70–3.69 Å
Mn ×2 at 0.2032 0.7766 0.2631; neighbours 4 N at 1.78–1.81 Å
N ×2 at 0.0270 0.6904 0.3812; neighbours 1 Mn at 1.81 Å, 5 Ba at 2.61–3.03 Å
N ×2 at 0.0435 0.7800 0.0956; neighbours 1 Mn at 1.81 Å, 5 Ba at 2.63–3.43 Å
N ×2 at 0.3995 0.6152 0.2220; neighbours 1 Mn at 1.79 Å, 5 Ba at 2.81–3.33 Å
N ×2 at 0.6874 0.9713 0.6520; neighbours 1 Mn at 1.78 Å, 5 Ba at 2.65–3.69 Å
Volume 200.8 Å³ per formula unit, formation energy -116 kcal/mol